# MgS with sulfides of the lanthanides (calculated, machine-learned potential, ±0.3 eV)

| element | reaction | reaction energy per formula unit formed (eV) |
| --- | --- | --- |
| Dy | 2 Dy2S3 + MgS ⟶ MgDy4S7 | 0.26 |
| Ho | 2 Ho2S3 + MgS ⟶ MgHo4S7 | 0.21 |
| Tm | 2 Tm2S3 + MgS ⟶ MgTm4S7 | 0.17 |

* * *

# Tl2S with sulfides of the pnictogens (±2 kcal/mol)

| element | reaction | energy per formula unit of product (kcal/mol) |
| --- | --- | --- |
| As | As2S3 + Tl2S → 2 TlAsS2 | -5 |
| Sb | Sb2S3 + Tl2S → 2 TlSbS2 | -5 |
| Bi | Bi2S3 + Tl2S → 2 TlBiS2 | -5 |

* * *

# Li2S with sulfides of the pnictogens (±0.09 eV)

element,reaction,energy per formula unit of product (eV),change in volume (%)
As,As2S3 + Li2S = 2 LiAsS2,-0.14,-3.4
Sb,Sb2S3 + Li2S = 2 LiSbS2,-0.04,0.4
Bi,Bi2S3 + Li2S = 2 LiBiS2,0.04,-1.7

* * *

# Li2S with sulfides of the pnictogens (±15 kJ/mol)

As: reaction As2S3 + 3 Li2S = 2 Li3AsS3; energy per formula unit of product -18 kJ/mol; change in volume 2.6 %. Sb: reaction Sb2S3 + 3 Li2S = 2 Li3SbS3; energy per formula unit of product -11 kJ/mol; change in volume 4.1 %. Bi: reaction Bi2S3 + 3 Li2S = 2 Li3BiS3; energy per formula unit of product 14 kJ/mol; change in volume 2.4 %.

* * *

# Tm2S3 with sulfides of the alkaline earth metals (±0.16 eV)

| element | reaction | energy per formula unit of product (eV) |
| --- | --- | --- |
| Mg | MgS + Tm2S3 ⟶ MgTm2S4 | 0.00 |
| Ca | CaS + Tm2S3 ⟶ CaTm2S4 | -0.11 |
| Sr | SrS + Tm2S3 ⟶ SrTm2S4 | -0.40 |
| Ba | BaS + Tm2S3 ⟶ BaTm2S4 | -0.65 |

* * *

# A2S3 (Pnma), A = Gd, Tb, Dy, Ho, Er, Tm and Lu (±0.7 kcal/mol per atom)

| compound | a (Å) | b (Å) | c (Å) | formation energy (kcal/mol) |
| --- | --- | --- | --- | --- |
| Gd2S3 | 10.670 | 3.893 | 10.419 | -276 |
| Tb2S3 | 10.605 | 3.865 | 10.394 | -276 |
| Dy2S3 | 10.568 | 3.851 | 10.404 | -276 |
| Ho2S3 | 10.530 | 3.832 | 10.373 | -276 |
| Er2S3 | 10.493 | 3.813 | 10.353 | -276 |
| Tm2S3 | 10.447 | 3.793 | 10.353 | -271 |
| Lu2S3 | 10.369 | 3.756 | 10.279 | -269 |

* * *

# Er2S3 with sulfides of the alkali metals (±9 kJ/mol)

element: Li, Na, K, Rb, Cs
reaction: Li2S + Er2S3 → 2 LiErS2, Na2S + Er2S3 → 2 NaErS2, K2S + Er2S3 → 2 KErS2, Rb2S + Er2S3 → 2 RbErS2, Cs2S + Er2S3 → 2 CsErS2
energy per formula unit of product (kJ/mol): -24, -66, -84, -82, -76
change in volume (%): 5.4, 2.2, -1.3, -2.6, 2.3

* * *

# SiS2 with sulfides of the lanthanides (±18 kJ/mol)

element  reaction                reaction energy per formula unit formed (kJ/mol)  change in volume (%)
La       La2S3 + SiS2 = La2SiS5  -51                                               -3.7
Ce       Ce2S3 + SiS2 = Ce2SiS5  -40                                               -4.0
Pr       Pr2S3 + SiS2 = Pr2SiS5  -32                                               -4.3
Nd       Nd2S3 + SiS2 = Nd2SiS5  -29                                               -4.4